Lowest-energy products of mixtures of solids, 0 K (calculated, machine-learned potential)

BaS + Mn: no products of lower energy found

2 K2Se + OsSe2 ⟶ Os + 4 KSe
Formation energies (kcal/mol): K2Se -89; OsSe2 -21; Os 0; KSe -52.
ΔE = 1×(0) + 4×(-52) − 2×(-89) − 1×(-21) = -9 ± 8 kcal/mol

HoI3 + CaI2: no products of lower energy found

Sm2Te3 + Ho2Te3: no products of lower energy found

LuBr3 + KBr: no products of lower energy found

MnI2 + Tl: no products of lower energy found

Tb2S3 + MgS: no products of lower energy found

2 RhCl3 + 3 Eu ⟶ 2 Rh + 3 EuCl2
Formation energies (kcal/mol): RhCl3 -73.9; Eu 0.0; Rh 0.0; EuCl2 -197.3.
ΔE = 2×(0.0) + 3×(-197.3) − 2×(-73.9) − 3×(0.0) ≈ -444 ± 5 kcal/mol

Ag2O + 2 Na ⟶ 2 Ag + Na2O
Formation energies (kcal/mol): Ag2O -8; Na 0; Ag 0; Na2O -99.
ΔE = 2×(0) + 1×(-99) − 1×(-8) − 2×(0) = -91 ± 2 kcal/mol

MgTe + Bi2Te3: no products of lower energy found

Solid-state reactions, energies at 0 K

3 BaS + SnS2 ⟶ Ba3SnS5
Formation energies (kJ/mol): BaS -473.41; SnS2 -149.08; Ba3SnS5 -1607.77.
ΔE = 1×(-1607.77) − 3×(-473.41) − 1×(-149.08) ≈ -38 ± 20 kJ/mol

KI + 2 BaI2 ⟶ KBa2I5
Formation energies (kJ/mol): KI -329; BaI2 -610; KBa2I5 -1546.
ΔE = 1×(-1546) − 1×(-329) − 2×(-610) = 3 ± 6 kJ/mol

4 ZnO + MgO ⟶ MgZn4O5
Formation energies (kJ/mol): ZnO -352.3; MgO -603.7; MgZn4O5 -1989.7.
ΔE = 1×(-1989.7) − 4×(-352.3) − 1×(-603.7) ≈ 23 ± 16 kJ/mol

P3N5 + 2 Mg3N2 ⟶ 3 Mg2PN3
Formation energies (kJ/mol): P3N5 -245.1; Mg3N2 -437.5; Mg2PN3 -627.4.
ΔE = 3×(-627.4) − 1×(-245.1) − 2×(-437.5) ≈ -762 ± 60 kJ/mol

Cs2Se + ZrSe2 ⟶ Cs2ZrSe3
Formation energies (kJ/mol): Cs2Se -374; ZrSe2 -440; Cs2ZrSe3 -926.
ΔE = 1×(-926) − 1×(-374) − 1×(-440) = -112 ± 17 kJ/mol

LaI3 + SrI2 ⟶ SrLaI5
Formation energies (kJ/mol): LaI3 -673; SrI2 -568; SrLaI5 -1208.
ΔE = 1×(-1208) − 1×(-673) − 1×(-568) = 33 ± 5 kJ/mol

3 BaO + 2 PtO2 ⟶ Ba3Pt2O7
Formation energies (kJ/mol): BaO -552.8; PtO2 -165.6; Ba3Pt2O7 -2134.2.
ΔE = 1×(-2134.2) − 3×(-552.8) − 2×(-165.6) ≈ -145 ± 19 kJ/mol

Tc2O7 + Cs2O ⟶ 2 CsTcO4
Formation energies (kJ/mol): Tc2O7 -1059.4; Cs2O -339.2; CsTcO4 -1012.5.
ΔE = 2×(-1012.5) − 1×(-1059.4) − 1×(-339.2) ≈ -626 ± 19 kJ/mol

AlCl3 + CsCl ⟶ CsAlCl4
Formation energies (kJ/mol): AlCl3 -710.7; CsCl -443.9; CsAlCl4 -1240.3.
ΔE = 1×(-1240.3) − 1×(-710.7) − 1×(-443.9) ≈ -86 ± 4 kJ/mol

SbCl5 + CsCl ⟶ CsSbCl6
Formation energies (kJ/mol): SbCl5 -469; CsCl -444; CsSbCl6 -1014.
ΔE = 1×(-1014) − 1×(-469) − 1×(-444) = -101 ± 6 kJ/mol

Bond lengths by coordination number

bond  neighbours  average length, median (Å)  average length, middle 80% (Å)  crystals  example
Ba–S  6           3.13                        3.09–3.18                       10        Ba9La2S12
Ba–S  7           3.20                        3.16–3.28                       29        AgBaTbS3
Ba–S  8           3.25                        3.18–3.33                       105       Ba2GaBiS5
Ba–S  9           3.31                        3.23–3.40                       63        BaU2S5
Ba–S  10          3.38                        3.29–3.45                       37        Ba2GeSb4S10
Ba–S  11          3.35                        3.31–3.42                       5         Ba11Nb6S28
Ba–S  12          3.45                        3.36–3.55                       25        Ba11Ta6S26

Lowest-energy products of mixtures of solids, 0 K

BaS + Pu: no products of lower energy found
9 Na2Te + 25 Tl2Te3 ⟶ 18 NaTe3 + 10 Tl5Te3   -247 ± 120 kJ/mol
HoCl3 + Ti: no products of lower energy found

BaT2S4 (Pnma), T = Sm, Gd, Tb, Dy, Ho, Er, Tm and Lu (±3 kJ/mol per atom)

compound: BaSm2S4, BaGd2S4, BaTb2S4, BaDy2S4, BaHo2S4, BaEr2S4, BaTm2S4, BaLu2S4
a (Å): 12.185, 12.181, 12.160, 12.129, 12.122, 12.106, 12.092, 12.065
b (Å): 4.110, 4.058, 4.040, 4.042, 4.025, 4.010, 3.992, 3.943
c (Å): 14.648, 14.567, 14.500, 14.446, 14.401, 14.359, 14.321, 14.240
volume per formula unit (Å³): 183.4, 180.0, 178.1, 177.1, 175.7, 174.3, 172.8, 169.4
T–S distance (Å): 2.74, 2.72, 2.70, 2.70, 2.69, 2.68, 2.67, 2.64
formation energy (kJ/mol): -1650, -1654, -1665, -1680, -1683, -1689, -1677, -1668

Solid-state reactions, energies at 0 K

BaS + ZnSe → BaSe + ZnS
Formation energies (eV): BaS -4.907; ZnSe -1.846; BaSe -4.789; ZnS -2.093.
ΔE = 1×(-4.789) + 1×(-2.093) − 1×(-4.907) − 1×(-1.846) ≈ -0.13 ± 0.12 eV

Al2S3 + 2 LuN → 2 AlN + Lu2S3
Formation energies (eV): Al2S3 -6.61; LuN -4.01; AlN -3.26; Lu2S3 -11.69.
ΔE = 2×(-3.26) + 1×(-11.69) − 1×(-6.61) − 2×(-4.01) = -3.58 ± 0.3 eV

2 RbF + SrCl2 → 2 RbCl + SrF2
Formation energies (eV): RbF -5.78; SrCl2 -8.68; RbCl -4.52; SrF2 -12.77.
ΔE = 2×(-4.52) + 1×(-12.77) − 2×(-5.78) − 1×(-8.68) = -1.57 ± 0.05 eV

3 ZnO + Nd2S3 → 3 ZnS + Nd2O3
Formation energies (eV): ZnO -3.652; Nd2S3 -12.107; ZnS -2.093; Nd2O3 -18.724.
ΔE = 3×(-2.093) + 1×(-18.724) − 3×(-3.652) − 1×(-12.107) ≈ -1.94 ± 0.3 eV

3 CdF2 + 2 AlN → Cd3N2 + 2 AlF3
Formation energies (eV): CdF2 -7.31; AlN -3.26; Cd3N2 2.37; AlF3 -15.70.
ΔE = 1×(2.37) + 2×(-15.70) − 3×(-7.31) − 2×(-3.26) = -0.58 ± 0.4 eV

2 ScN + Y2O3 → Sc2O3 + 2 YN
Formation energies (eV): ScN -4.27; Y2O3 -19.94; Sc2O3 -19.93; YN -3.85.
ΔE = 1×(-19.93) + 2×(-3.85) − 2×(-4.27) − 1×(-19.94) = 0.85 ± 0.3 eV

3 KF + ScI3 → 3 KI + ScF3
Formation energies (eV): KF -5.89; ScI3 -5.20; KI -3.41; ScF3 -17.13.
ΔE = 3×(-3.41) + 1×(-17.13) − 3×(-5.89) − 1×(-5.20) = -4.49 ± 0.07 eV

2 LiCl + Cs2S → Li2S + 2 CsCl
Formation energies (eV): LiCl -4.25; Cs2S -3.74; Li2S -4.63; CsCl -4.60.
ΔE = 1×(-4.63) + 2×(-4.60) − 2×(-4.25) − 1×(-3.74) = -1.59 ± 0.16 eV

Ag2S + SrI2 → 2 AgI + SrS
Formation energies (eV): Ag2S -0.309; SrI2 -5.885; AgI -0.646; SrS -4.971.
ΔE = 2×(-0.646) + 1×(-4.971) − 1×(-0.309) − 1×(-5.885) ≈ -0.07 ± 0.14 eV

3 Rb2O + 2 AlF3 → 6 RbF + Al2O3
Formation energies (eV): Rb2O -3.36; AlF3 -15.70; RbF -5.78; Al2O3 -17.46.
ΔE = 6×(-5.78) + 1×(-17.46) − 3×(-3.36) − 2×(-15.70) = -10.66 ± 0.3 eV

Lowest-energy products of mixtures of solids, 0 K

BaS + Li2S: no products of lower energy found
EuCl2 + PrCl3: no products of lower energy found
RhBr3 + Sm → Rh + SmBr3   −6.51 ± 0.1 eV
3 PF5 + 5 Lu → 3 P + 5 LuF3   −36.79 ± 0.5 eV

Solid-state reactions, energies at 0 K

BaS + ZnCl2 → BaCl2 + ZnS   -41 ± 3 kcal/mol
3 SrCl2 + Zn3N2 → Sr3N2 + 3 ZnCl2   236 ± 11 kcal/mol
6 KI + Sr3N2 → 2 K3N + 3 SrI2   222 ± 13 kcal/mol
Na2Te + BeBr2 → 2 NaBr + BeTe   -34 ± 4 kcal/mol
3 KCl + ScI3 → 3 KI + ScCl3   -30 ± 1.7 kcal/mol
3 CaO + 2 NdF3 → 3 CaF2 + Nd2O3   -48 ± 5 kcal/mol

Bond lengths by coordination number

bond,neighbours,"average length, median (Å)","average length, middle 80% (Å)",crystals,example
Ba(II)–S,6,3.13,3.10–3.18,4,BaS
Ba(II)–S,7,3.19,3.16–3.26,8,Ba4Ga2S7
Ba(II)–S,8,3.28,3.11–3.34,13,Ba4Ga2S7
Ba(II)–S,9,3.31,3.27–3.37,6,Ba5Hf4S13
Ba(II)–S,10,3.40,3.37–3.50,4,BaZnNd2S5
Ba(II)–S,12,3.51,3.49–3.55,10,BaHfS3

Solid-state reactions, energies at 0 K

BaS + CdF2 = BaF2 + CdS   -1.97 ± 0.11 eV
MgCl2 + BaS = MgS + BaCl2   -0.88 ± 0.11 eV
3 CdBr2 + 2 AlI3 = 3 CdI2 + 2 AlBr3   -0.93 ± 0.12 eV
Li2O + ZnBr2 = 2 LiBr + ZnO   -1.25 ± 0.1 eV
2 MgTe + HfF4 = 2 MgF2 + HfTe2   -1.92 ± 0.3 eV
Cs2O + CaS = Cs2S + CaO   -1.89 ± 0.11 eV
3 BaS + 2 GaBr3 = 3 BaBr2 + Ga2S3   -5.12 ± 0.3 eV
La2O3 + 2 LuN = 2 LaN + Lu2O3   1.07 ± 0.3 eV
2 AgI + ZnSe = Ag2Se + ZnI2   0.46 ± 0.18 eV
3 MgSe + Sr3N2 = Mg3N2 + 3 SrSe   -6.72 ± 0.4 eV